Relaxed crystal structures (computed, ±3 kJ/mol per atom)

### Na14Ga3Ta5Si12O48
Space group P1 (No. 1), 246 atoms in the conventional cell
Cell: a = 8.908 Å, b = 15.414 Å, c = 21.725 Å, α = 89.78 °, β = 89.94 °, γ = 89.95 °
Na: neighbours 6 to 8 O at 2.28–3.04 Å
Ta: neighbours 6 O at 1.90–2.05 Å
Ga: neighbours 6 O at 1.90–2.09 Å
Si: neighbours 4 O at 1.58–1.66 Å
O: neighbours 1 Si at 1.58–1.66 Å, 0 to 1 Ta at 1.90–2.05 Å, 0 to 1 Ga at 1.90–2.09 Å, 0 to 3 Na at 2.28–3.04 Å
Volume 994.3 Å³ per formula unit, formation energy -22396 kJ/mol

---

### NaGa5Ti2O12
Space group Pbam (No. 55), 40 atoms in the conventional cell
Cell: a = 9.320 Å, b = 15.574 Å, c = 2.990 Å
Na ×2 at 0.5000 0.5000 0.5000
Ti ×4 at 0.7288 0.8564 0.5000
Ga ×2 at 0.0000 0.5000 0.0000
Ga ×4 at 0.4923 0.3018 0.0000
Ga ×4 at 0.1956 0.3536 0.5000
O ×4 at 0.3948 0.0544 0.5000
O ×4 at 0.1382 0.4085 0.0000
O ×4 at 0.1070 0.8573 0.5000
O ×4 at 0.3590 0.2054 0.0000
O ×4 at 0.1444 0.1040 0.0000
O ×4 at 0.6136 0.2551 0.5000
Volume 217.0 Å³ per formula unit, formation energy -4967 kJ/mol

---

### NaGaW2O8
Space group P2/c (No. 13), 24 atoms in the conventional cell
Cell: a = 9.803 Å, b = 5.683 Å, c = 4.914 Å, β = 90.49 °
Na ×2 at 0.5000 0.3022 0.7500
Ga ×2 at 0.0000 0.3320 0.7500
W ×4 at 0.2348 0.1847 0.2580
O ×4 at 0.3525 0.6173 0.8831
O ×4 at 0.3305 0.0893 0.9545
O ×4 at 0.1240 0.1217 0.5789
O ×4 at 0.1066 0.6189 0.5891
Volume 136.9 Å³ per formula unit, formation energy -2637 kJ/mol


Relaxed crystal structure (±1.2 kcal/mol per atom)

Na6GaP3
Space group P-1 (No. 2), 40 atoms in the conventional cell
Cell: a = 7.873 Å, b = 7.938 Å, c = 16.710 Å, α = 94.35 °, β = 94.91 °, γ = 119.62 °
Na ×2 at 0.1657 0.9769 0.9313; neighbours 4 P at 2.88–3.10 Å, 8 Na at 3.00–4.08 Å
Na ×2 at 0.0237 0.8280 0.5675; neighbours 4 P at 2.87–3.09 Å, 8 Na at 2.99–4.06 Å
Na ×2 at 0.4492 0.9737 0.8051; neighbours 4 P at 2.89–3.09 Å, 6 Na at 3.07–4.08 Å, 1 Ga at 3.10 Å
Na ×2 at 0.2352 0.7331 0.0564; neighbours 4 P at 2.94–3.28 Å, 8 Na at 2.98–4.08 Å
Na ×2 at 0.6313 0.8715 0.5009; neighbours 4 P at 2.95–3.15 Å, 7 Na at 2.99–3.55 Å, 2 Ga at 3.03 Å
Na ×2 at 0.1044 0.5826 0.6966; neighbours 4 P at 2.97–3.07 Å, 6 Na at 3.08–4.08 Å, 1 Ga at 3.09 Å
Na ×2 at 0.7125 0.8430 0.6976; neighbours 4 P at 2.86–3.04 Å, 7 Na at 3.12–4.13 Å, 1 Ga at 3.24 Å
Na ×2 at 0.3090 0.5205 0.5578; neighbours 4 P at 2.93–3.24 Å, 8 Na at 2.99–4.06 Å
Na ×2 at 0.6362 0.7527 0.3046; neighbours 4 P at 2.88–2.97 Å, 8 Na at 3.18–4.13 Å, 1 Ga at 3.20 Å
Na ×2 at 0.2105 0.4277 0.1977; neighbours 4 P at 2.85–3.04 Å, 7 Na at 3.12–4.10 Å, 1 Ga at 3.20 Å
Na ×2 at 0.9564 0.7705 0.1967; neighbours 4 P at 2.89–3.05 Å, 8 Na at 3.13–4.10 Å, 1 Ga at 3.24 Å
Na ×2 at 0.2400 0.3700 0.0015; neighbours 4 P at 2.92–3.17 Å, 7 Na at 2.98–3.57 Å, 2 Ga at 3.02–3.04 Å
Ga ×2 at 0.2891 0.7903 0.3752; neighbours 3 P at 2.33–2.35 Å, 5 Na at 3.03–3.24 Å
Ga ×2 at 0.4535 0.6259 0.8754; neighbours 3 P at 2.33 Å, 5 Na at 3.02–3.24 Å
P ×2 at 0.0089 0.8166 0.3818; neighbours 1 Ga at 2.33 Å, 8 Na at 2.88–3.09 Å
P ×2 at 0.4144 0.9192 0.6301; neighbours 1 Ga at 2.35 Å, 8 Na at 2.86–2.98 Å
P ×2 at 0.1529 0.6153 0.8797; neighbours 1 Ga at 2.33 Å, 8 Na at 2.88–3.28 Å
P ×2 at 0.7613 0.9084 0.8821; neighbours 1 Ga at 2.34 Å, 8 Na at 2.93–3.10 Å
P ×2 at 0.5542 0.6737 0.1285; neighbours 1 Ga at 2.34 Å, 8 Na at 2.85–2.98 Å
P ×2 at 0.3026 0.5043 0.3816; neighbours 1 Ga at 2.33 Å, 8 Na at 2.88–3.24 Å
Volume 224.0 Å³ per formula unit, formation energy -116 kcal/mol